# Relaxed crystal structures (computed, machine-learned potential, ±0.05 eV/atom)

Ce2Re3Si5
Space group P4/mnc (No. 128), 40 atoms in the conventional cell
Cell: a = 10.963 Å, c = 5.626 Å
Ce ×8 at 0.5759 0.7367 0.5000; neighbours 9 Si at 2.87–3.22 Å, 7 Re at 3.17–3.70 Å, 4 Ce at 3.85–4.04 Å
Re ×8 at 0.8765 0.8540 0.5000; neighbours 6 Si at 2.47–2.52 Å, 2 Re at 2.96 Å, 5 Ce at 3.17–3.70 Å
Re ×4 at 0.5000 0.0000 0.2500; neighbours 6 Si at 2.47–2.67 Å, 2 Re at 2.81 Å, 4 Ce at 3.32 Å
Si ×8 at 0.6719 0.1719 0.2500; neighbours 3 Re at 2.50–2.67 Å, 2 Si at 2.58 Å, 4 Ce at 3.18–3.22 Å
Si ×4 at 0.5000 0.5000 0.2481; neighbours 4 Re at 2.52 Å, 4 Ce at 3.07 Å
Si ×8 at 0.6838 0.9755 0.5000; neighbours 4 Re at 2.47–2.50 Å, 2 Si at 2.58 Å, 3 Ce at 2.87–3.00 Å
Volume 169.0 Å³ per formula unit, formation energy −0.606 eV/atom
Same arrangement of atoms: Tb2Os3Si5, Pr2Re3Si5, U2Mn3Si5, Lu2Ru3Si5

---

V2O3F
Space group C2 (No. 5), 48 atoms in the conventional cell
Cell: a = 8.631 Å, b = 6.682 Å, c = 8.621 Å, β = 93.54 °
V ×4 at 0.8752 0.5057 0.8747; neighbours 4 O at 1.92–1.98 Å, 2 F at 2.00 Å
V ×4 at 0.6250 0.5037 0.6250; neighbours 4 O at 1.92–1.98 Å, 2 F at 2.01 Å
V ×4 at 0.2500 0.4622 0.7505; neighbours 5 O at 1.74–1.94 Å, 1 F at 2.26 Å
V ×2 at 0.0000 0.4626 0.5000; neighbours 5 O at 1.74–1.94 Å, 1 F at 2.25 Å
V ×2 at 0.0000 0.0468 0.0000; neighbours 5 O at 1.74–1.94 Å, 1 F at 2.27 Å
O ×4 at 0.7475 0.7012 0.7499; neighbours 3 V at 1.74–1.98 Å
O ×4 at 0.5276 0.4993 0.2217; neighbours 3 V at 1.92–1.94 Å
O ×4 at 0.2779 0.5048 0.9724; neighbours 3 V at 1.92 Å
O ×4 at 0.7772 0.5023 0.4721; neighbours 3 V at 1.92–1.94 Å
O ×4 at 0.0281 0.5076 0.7221; neighbours 3 V at 1.92–1.94 Å
O ×2 at 0.0000 0.2019 0.5000; neighbours 3 V at 1.74–1.98 Å
O ×2 at 0.0000 0.3074 0.0000; neighbours 3 V at 1.74–1.98 Å
F ×2 at 0.0000 0.7995 0.5000; neighbours 3 V at 2.01–2.25 Å
F ×4 at 0.7524 0.3003 0.7497; neighbours 3 V at 2.01–2.26 Å
F ×2 at 0.0000 0.7078 0.0000; neighbours 3 V at 2.00–2.27 Å
Volume 62.0 Å³ per formula unit, formation energy −2.669 eV/atom

---

NaLaZrSnO6
Space group F-43m (No. 216), 40 atoms in the conventional cell
Cell: a = 8.099 Å
Na ×4 at 0.0000 0.0000 0.5000; neighbours 12 O at 2.86 Å
La ×4 at 0.0000 0.0000 0.0000; neighbours 12 O at 2.86 Å
Zr ×4 at 0.2500 0.7500 0.7500; neighbours 6 O at 2.04 Å
Sn ×4 at 0.2500 0.7500 0.2500; neighbours 6 O at 2.01 Å
O ×24 at 0.5021 0.7500 0.7500; neighbours 1 Sn at 2.01 Å, 1 Zr at 2.04 Å, 2 Na at 2.86 Å, 2 La at 2.86 Å
Volume 132.8 Å³ per formula unit, formation energy −2.894 eV/atom
Same arrangement of atoms: BaEuYCrO6, SrCaHfNbO6, KNdZrTiO6, SrNdHfVO6

---

Rb2LiRhCl6
Space group P-3m1 (No. 164), 10 atoms in the conventional cell
Cell: a = 6.866 Å, c = 5.931 Å
Rb ×2 at 0.3333 0.6667 0.7690; neighbours 12 Cl at 3.43–3.80 Å
Li ×1 at 0.0000 0.0000 0.5000; neighbours 6 Cl at 2.48 Å
Rh ×1 at 0.0000 0.0000 0.0000; neighbours 6 Cl at 2.34 Å
Cl ×6 at 0.8400 0.1600 0.7695; neighbours 1 Rh at 2.34 Å, 1 Li at 2.48 Å, 4 Rb at 3.43–3.80 Å
Volume 242.1 Å³ per formula unit, formation energy −1.709 eV/atom
Same arrangement of atoms: Rb2LiVCl6

---

MgLa2Se4
Space group Pnma (No. 62), 28 atoms in the conventional cell
Cell: a = 13.648 Å, b = 4.160 Å, c = 14.519 Å
La ×4 at 0.1235 0.7500 0.5734; neighbours 6 Se at 2.93–3.05 Å
La ×4 at 0.1312 0.7500 0.2063; neighbours 6 Se at 2.89–3.11 Å
Mg ×4 at 0.1058 0.2500 0.9629; neighbours 5 Se at 2.63–2.77 Å
Se ×4 at 0.9994 0.2500 0.1138; neighbours 3 Mg at 2.63–2.76 Å, 2 La at 3.06 Å
Se ×4 at 0.0242 0.7500 0.3853; neighbours 4 La at 2.96–3.05 Å
Se ×4 at 0.2294 0.7500 0.7486; neighbours 3 La at 2.89–2.93 Å
Se ×4 at 0.2711 0.2500 0.5129; neighbours 2 Mg at 2.77 Å, 3 La at 3.03–3.11 Å
Volume 206.1 Å³ per formula unit, formation energy −1.928 eV/atom

---

Eu3In2P4
Space group Pnnm (No. 58), 18 atoms in the conventional cell
Cell: a = 6.648 Å, b = 16.052 Å, c = 4.262 Å
Eu ×4 at 0.7077 0.8014 0.5000; neighbours 6 P at 2.99–3.54 Å, 3 In at 3.60–3.62 Å, 7 Eu at 3.73–4.28 Å
Eu ×2 at 0.5000 0.5000 0.0000; neighbours 6 P at 2.95–3.11 Å, 4 In at 3.49 Å, 4 Eu at 3.73–4.26 Å
In ×4 at 0.3605 0.9136 0.0000; neighbours 4 P at 2.56–2.63 Å, 1 In at 3.34 Å, 5 Eu at 3.49–3.62 Å
P ×4 at 0.7354 0.6676 0.0000; neighbours 2 In at 2.63 Å, 5 Eu at 3.03–3.54 Å
P ×4 at 0.2434 0.5689 0.5000; neighbours 2 In at 2.56–2.59 Å, 4 Eu at 2.95–2.99 Å
Volume 227.4 Å³ per formula unit, formation energy −0.990 eV/atom

---

Rb2AgNdBr6
Space group Fm-3m (No. 225), 40 atoms in the conventional cell
Cell: a = 11.224 Å
Rb ×8 at 0.2500 0.7500 0.2500; neighbours 12 Br at 3.97 Å
Nd ×4 at 0.5000 0.0000 0.0000; neighbours 6 Br at 2.82 Å
Ag ×4 at 0.0000 0.0000 0.0000; neighbours 6 Br at 2.79 Å
Br ×24 at 0.2484 0.0000 0.0000; neighbours 1 Ag at 2.79 Å, 1 Nd at 2.82 Å, 4 Rb at 3.97 Å
Volume 353.5 Å³ per formula unit, formation energy −1.753 eV/atom
Same arrangement of atoms: Ca2InSbO6, Ca2NiCeO6, K2LiCeCl6, Rb2LiTaBr6

---

MoW3Te2Se2S4
Space group P3m1 (No. 156), 12 atoms in the conventional cell
Cell: a = 3.262 Å, c = 34.132 Å
Te ×1 at 0.6667 0.3333 0.0387; neighbours 3 Mo at 2.67 Å, 6 Te at 3.26 Å
Te ×1 at 0.6667 0.3333 0.1500; neighbours 3 Mo at 2.68 Å, 6 Te at 3.26 Å
Mo ×1 at 0.3333 0.6667 0.0943; neighbours 6 Te at 2.67 Å, 6 Mo at 3.26 Å
W ×1 at 0.3333 0.6667 0.4674; neighbours 6 S at 2.43 Å
W ×1 at 0.6667 0.3333 0.2894; neighbours 6 S at 2.43 Å
W ×1 at 0.6667 0.3333 0.6518; neighbours 6 Se at 2.52 Å
Se ×1 at 0.3333 0.6667 0.7009; neighbours 3 W at 2.52 Å
Se ×1 at 0.3333 0.6667 0.6026; neighbours 3 W at 2.52 Å
S ×1 at 0.3333 0.6667 0.3343; neighbours 3 W at 2.43 Å
S ×1 at 0.6667 0.3333 0.4225; neighbours 3 W at 2.43 Å
S ×1 at 0.6667 0.3333 0.5124; neighbours 3 W at 2.43 Å
S ×1 at 0.3333 0.6667 0.2445; neighbours 3 W at 2.43 Å
Volume 314.6 Å³ per formula unit, formation energy −0.614 eV/atom


# Relaxed crystal structures (±0.05 eV per atom)

### Ce2ReC2
Space group Pnma (No. 62), 20 atoms in the conventional cell
Cell: a = 6.556 Å, b = 5.284 Å, c = 9.972 Å
Ce ×4 at 0.4760 0.7500 0.2803; neighbours 4 C at 2.62–2.65 Å, 5 Re at 3.22–3.80 Å, 8 Ce at 3.33–3.79 Å
Ce ×4 at 0.8066 0.7500 0.5482; neighbours 5 C at 2.56–2.65 Å, 5 Re at 3.15–3.61 Å, 10 Ce at 3.44–4.91 Å
Re ×4 at 0.2721 0.7500 0.6369; neighbours 3 C at 1.96–2.02 Å, 10 Ce at 3.15–3.80 Å
C ×4 at 0.6738 0.7500 0.0485; neighbours 1 Re at 1.96 Å, 5 Ce at 2.59–2.65 Å
C ×4 at 0.0346 0.7500 0.7568; neighbours 2 Re at 1.96–2.02 Å, 4 Ce at 2.56–2.65 Å
Volume 86.4 Å³ per formula unit, formation energy -1.90 eV per formula unit

---

### Mg17As6O32
Space group P2/m (No. 10), 55 atoms in the conventional cell
Cell: a = 9.781 Å, b = 6.018 Å, c = 10.348 Å, β = 110.83 °
Mg ×4 at 0.7657 0.2535 0.5050; neighbours 6 O at 2.02–2.15 Å
Mg ×2 at 0.2355 0.5000 0.7463; neighbours 6 O at 2.05–2.13 Å
Mg ×2 at 0.7707 0.0000 0.7585; neighbours 6 O at 1.97–2.17 Å
Mg ×4 at 0.2448 0.2406 0.9958; neighbours 6 O at 2.03–2.14 Å
Mg ×4 at 0.4988 0.2403 0.7607; neighbours 6 O at 2.04–2.25 Å
Mg ×1 at 0.5000 0.5000 0.5000; neighbours 6 O at 2.10–2.14 Å
As ×2 at 0.0779 0.0000 0.6922; neighbours 4 O at 1.66–1.72 Å
As ×2 at 0.9250 0.5000 0.8112; neighbours 4 O at 1.67–1.71 Å
As ×1 at 0.5000 0.5000 0.0000; neighbours 6 O at 1.82–1.85 Å
As ×1 at 0.5000 0.0000 0.5000; neighbours 6 O at 1.83–1.84 Å
O ×2 at 0.3849 0.0000 0.6074; neighbours 1 As at 1.84 Å, 4 Mg at 2.14 Å
O ×2 at 0.8900 0.0000 0.6284; neighbours 1 As at 1.72 Å, 3 Mg at 2.07 Å
O ×4 at 0.1319 0.2297 0.6330; neighbours 1 As at 1.67 Å, 2 Mg at 2.02–2.05 Å
O ×2 at 0.3667 0.5000 0.6205; neighbours 6 Mg at 2.09–2.21 Å
O ×4 at 0.6158 0.2159 0.6088; neighbours 1 As at 1.83 Å, 4 Mg at 2.12–2.25 Å
O ×2 at 0.1303 0.0000 0.8636; neighbours 1 As at 1.66 Å, 2 Mg at 2.03 Å
O ×2 at 0.8678 0.5000 0.6374; neighbours 1 As at 1.68 Å, 2 Mg at 2.03 Å
O ×4 at 0.3809 0.2933 0.8863; neighbours 1 As at 1.82 Å, 3 Mg at 2.05 Å
O ×2 at 0.1116 0.5000 0.8713; neighbours 1 As at 1.71 Å, 3 Mg at 2.06–2.14 Å
O ×2 at 0.3578 0.0000 0.1321; neighbours 5 Mg at 1.97–2.05 Å
O ×4 at 0.8687 0.2709 0.8677; neighbours 1 As at 1.67 Å, 2 Mg at 2.02–2.09 Å
O ×2 at 0.3848 0.5000 0.1087; neighbours 1 As at 1.85 Å, 4 Mg at 2.11–2.13 Å
Volume 569.3 Å³ per formula unit, formation energy -143.58 eV per formula unit

---

### CuO2
Space group C2/m (No. 12), 6 atoms in the conventional cell
Cell: a = 5.187 Å, b = 2.850 Å, c = 4.548 Å, β = 115.19 °
Cu ×2 at 0.0000 0.0000 0.5000; neighbours 6 O at 1.88–2.04 Å
O ×4 at 0.7374 0.0000 0.7299; neighbours 3 Cu at 1.88–2.04 Å
Volume 30.4 Å³ per formula unit, formation energy -0.06 eV per formula unit

---

### Ce3Zn11
Space group Immm (No. 71), 28 atoms in the conventional cell
Cell: a = 4.497 Å, b = 8.778 Å, c = 13.332 Å
Ce ×2 at 0.5000 0.0000 0.0000; neighbours 16 Zn at 3.14–3.60 Å, 4 Ce at 3.92–4.50 Å
Ce ×4 at 0.0000 0.5000 0.2061; neighbours 16 Zn at 3.06–3.55 Å, 7 Ce at 3.92–5.07 Å
Zn ×8 at 0.5000 0.3581 0.3441; neighbours 5 Zn at 2.49–2.78 Å, 5 Ce at 3.16–3.31 Å
Zn ×8 at 0.5000 0.2853 0.1415; neighbours 6 Zn at 2.58–2.95 Å, 4 Ce at 3.06–3.22 Å
Zn ×4 at 0.0000 0.3202 0.0000; neighbours 8 Zn at 2.60–2.95 Å, 4 Ce at 3.17–3.60 Å
Zn ×2 at 0.5000 0.5000 0.0000; neighbours 8 Zn at 2.67–2.75 Å, 4 Ce at 3.55 Å
Volume 263.1 Å³ per formula unit, formation energy -4.72 eV per formula unit


# Crystal structures of ReCN2SCl3O2 (±7 meV/atom)

1) P1, 210.6 Å³ per formula unit, relative energy 119 meV/atom; a = 6.340 Å, b = 10.833 Å, c = 12.266 Å, α = 90.0 °, β = 90.4 °, γ = 90.0 °
   Re: 2 O at 1.68 Å, 3 Cl at 2.29–2.32 Å
   C: 2 N at 1.17–1.35 Å
   S: 1 N at 1.58 Å
   N: 1 C at 1.17–1.35 Å, 0 to 1 S at 1.58 Å
   Cl: 1 Re at 2.29–2.32 Å
   O: 1 Re at 1.68 Å

2) Pc, 217.6 Å³ per formula unit, relative energy 0 meV/atom; a = 6.236 Å, b = 10.861 Å, c = 12.851 Å, β = 90.1 °
   Re: 2 O at 1.66–2.10 Å, 3 Cl at 2.26–2.29 Å
   C: 2 N at 1.16–1.33 Å
   S: 1 O at 1.48 Å, 1 N at 1.54 Å
   N: 1 C at 1.16–1.33 Å, 0 to 1 S at 1.54 Å
   Cl: 1 Re at 2.26–2.29 Å
   O: 1 Re at 1.66–2.10 Å, 0 to 1 S at 1.48 Å


# Mixtures of solids and their lowest-energy products at 0 K

ReCl4 + CeCl3: no products of lower energy found

6 HgI2 + 4 Bi = 3 BiI + BiI3 + 3 Hg2I2
Formation energies (kcal/mol): HgI2 −25; Bi 0; BiI −13; BiI3 −37; Hg2I2 −27.
ΔE = 3×(−13) + 1×(−37) + 3×(−27) − 6×(−25) − 4×(0) = −7 ± 10 kcal/mol

2 B2S3 + 5 Tc = 2 TcB2 + 3 TcS2
Formation energies (kcal/mol): B2S3 −66.2; Tc 0.0; TcB2 −29.2; TcS2 −47.7.
ΔE = 2×(−29.2) + 3×(−47.7) − 2×(−66.2) − 5×(0.0) ≈ −69 ± 12 kcal/mol

Ho2Se3 + MnSe: no products of lower energy found

Hg2Cl2 + Sr = 2 Hg + SrCl2
Formation energies (kcal/mol): Hg2Cl2 −63; Sr 0; Hg 0; SrCl2 −200.
ΔE = 2×(0) + 1×(−200) − 1×(−63) − 1×(0) = −137 ± 2 kcal/mol

CrF3 + Co: no products of lower energy found

LiCl + Sn: no products of lower energy found

TlCl + Cu: no products of lower energy found


# Crystal structures of K2ReCl5O (±1.4 kcal/mol)

1) Fmmm, 213.6 Å³ per formula unit, energy above the lowest 50.1 kcal/mol; a = 9.513 Å, b = 10.177 Å, c = 17.655 Å
   K (0.750, 0.250, 0.500): 8 Cl at 3.12–3.20 Å, 4 O at 3.48 Å
   K (0.250, 0.750, 0.250): 12 Cl at 3.39–3.54 Å
   Re (0.500, 0.000, 0.394): 1 O at 1.87 Å, 5 Cl at 2.38–2.39 Å
   Cl (0.000, 0.733, 0.386): 1 Re at 2.38 Å, 4 K at 3.12–3.39 Å
   Cl (0.250, 0.000, 0.390): 1 Re at 2.38 Å, 4 K at 3.20–3.54 Å
   Cl (0.500, 0.000, 0.259): 1 Re at 2.39 Å, 4 K at 3.49 Å
   O (0.000, 0.000, 0.000): 2 Re at 1.87 Å, 4 K at 3.48 Å
   O (0.500, 0.000, 0.000): 4 K at 3.48 Å

2) Pnma, 215.0 Å³ per formula unit, energy above the lowest 0.0 kcal/mol; a = 12.976 Å, b = 9.897 Å, c = 6.698 Å
   K (0.641, 0.999, 0.830): 10 Cl at 3.17–3.50 Å
   Re (0.904, 0.750, 0.831): 1 O at 1.67 Å, 5 Cl at 2.37–2.51 Å
   Cl (0.608, 0.010, 0.312): 1 Re at 2.38 Å, 4 K at 3.26–3.50 Å
   Cl (0.276, 0.750, 0.416): 1 Re at 2.37 Å, 4 K at 3.17–3.47 Å
   Cl (0.749, 0.250, 0.104): 1 Re at 2.51 Å, 4 K at 3.23–3.39 Å
   Cl (0.501, 0.250, 0.026): 1 Re at 2.38 Å, 4 K at 3.22–3.35 Å
   O (0.995, 0.250, 0.015): 1 Re at 1.67 Å


# Mixtures of solids and their lowest-energy products at 0 K

3 ReCl4 + 4 Gd ⟶ 3 Re + 4 GdCl3   -3039 ± 40 kJ/mol
Nd2Se3 + 2 Cs ⟶ Cs2Se + 2 NdSe   -144 ± 30 kJ/mol
TlF + PuF4: no products of lower energy found
Lu2Te3 + Tl: no products of lower energy found
2 LaCl3 + 3 Sm ⟶ 2 La + 3 SmCl2   -254 ± 20 kJ/mol
BeSe + Li2Se: no products of lower energy found


ReCl4 + 4 Rb ⟶ Re + 4 RbCl
Formation energies (eV): ReCl4 -3.54; Rb 0.00; Re 0.00; RbCl -4.52.
ΔE = 1×(0.00) + 4×(-4.52) − 1×(-3.54) − 4×(0.00) = -14.54 ± 0.18 eV

3 MnO + 2 Er ⟶ 3 Mn + Er2O3
Formation energies (eV): MnO -4.0835; Er 0.0000; Mn 0.0000; Er2O3 -19.6859.
ΔE = 3×(0.0000) + 1×(-19.6859) − 3×(-4.0835) − 2×(0.0000) ≈ -7.44 ± 0.16 eV


ReCl4 + Hf -> Re + HfCl4
Formation energies (eV): ReCl4 -3.54; Hf 0.00; Re 0.00; HfCl4 -10.40.
ΔE = 1×(0.00) + 1×(-10.40) − 1×(-3.54) − 1×(0.00) = -6.86 ± 0.12 eV

HgF2 + 2 EuF2 -> Hg + 2 EuF3
Formation energies (eV): HgF2 -4.62; EuF2 -12.49; Hg 0.00; EuF3 -16.67.
ΔE = 1×(0.00) + 2×(-16.67) − 1×(-4.62) − 2×(-12.49) = -3.74 ± 0.18 eV

BeSe + Fe: no products of lower energy found

5 CrTe3 + 8 Rb2Te -> 15 RbTe + RbCr5Te8
Formation energies (eV): CrTe3 -0.922; Rb2Te -3.519; RbTe -2.018; RbCr5Te8 -6.758.
ΔE = 15×(-2.018) + 1×(-6.758) − 5×(-0.922) − 8×(-3.519) ≈ -4.27 ± 1.2 eV

2 NbCl5 + 5 Ca -> 2 Nb + 5 CaCl2
Formation energies (eV): NbCl5 -8.39; Ca 0.00; Nb 0.00; CaCl2 -8.30.
ΔE = 2×(0.00) + 5×(-8.30) − 2×(-8.39) − 5×(0.00) = -24.72 ± 0.3 eV

PdI2 + TlI: no products of lower energy found

NiCl2 + Re: no products of lower energy found

PbO + Zn -> Pb + ZnO
Formation energies (eV): PbO -2.25; Zn 0.00; Pb 0.00; ZnO -3.65.
ΔE = 1×(0.00) + 1×(-3.65) − 1×(-2.25) − 1×(0.00) = -1.40 ± 0.06 eV